## Crystal structures of Cu2NiTiO4 (calculated, ±7 meV/atom)

A) P2/m, 88.9 Å³ per formula unit, energy above the lowest 0 meV/atom
   Ti: 6 O at 1.93–1.98 Å
   Cu: 2 O at 1.84 Å
   Cu: 2 O at 1.84 Å
   Ni: 6 O at 2.05–2.07 Å
   O: 1 Cu at 1.84 Å, 1 Ti at 1.93 Å, 2 Ni at 2.05 Å
   O: 1 Cu at 1.84 Å, 2 Ti at 1.98 Å, 1 Ni at 2.07 Å
B) R-3m, 87.4 Å³ per formula unit, energy above the lowest 208 meV/atom
   Ti: 6 O at 2.01 Å
   Cu: 2 O at 1.80–1.87 Å
   Ni: 6 O at 1.98 Å
   O: 1 Cu at 1.80 Å, 3 Ni at 1.98 Å
   O: 1 Cu at 1.87 Å, 3 Ti at 2.01 Å